Crystal structures (computed, ±6 kJ/mol per atom)

PaNi
Space group R-3m (No. 166), 6 atoms in the conventional cell
Cell: a = 3.676 Å, c = 10.418 Å
Pa ×3 at 0.6667 0.3333 0.8333; neighbours 6 Ni at 2.74 Å, 12 Pa at 3.68–4.07 Å
Ni ×3 at 0.3333 0.6667 0.6667; neighbours 6 Pa at 2.74 Å
Volume 40.6 Å³ per formula unit, formation energy -16 kJ/mol

NiPt
Space group R-3m (No. 166), 6 atoms in the conventional cell
Cell: a = 2.685 Å, c = 12.589 Å
Ni ×3 at 0.0000 0.0000 0.0000; neighbours 6 Pt at 2.61 Å, 6 Ni at 2.68 Å
Pt ×3 at 0.3333 0.6667 0.1667; neighbours 6 Ni at 2.61 Å, 6 Pt at 2.68 Å
Volume 26.2 Å³ per formula unit, formation energy -20 kJ/mol
Same arrangement of atoms: ThSc, PdPt, NiPd, IrPt

Li9Mn7O16
Space group P1 (No. 1), 32 atoms in the conventional cell
Cell: a = 5.955 Å, b = 6.383 Å, c = 7.986 Å, α = 89.24 °, β = 89.39 °, γ = 67.56 °
Li ×1 at 0.7768 0.4831 0.0038; neighbours 5 O at 2.00–2.10 Å
Li ×1 at 0.1502 0.2400 0.2456; neighbours 6 O at 2.03–2.33 Å
Li ×1 at 0.3600 0.7697 0.7572; neighbours 5 O at 2.02–2.16 Å
Li ×1 at 0.9965 0.0009 0.4974; neighbours 6 O at 2.08–2.20 Å
Li ×1 at 0.6161 0.2445 0.2403; neighbours 6 O at 2.04–2.19 Å
Li ×1 at 0.2301 0.5132 0.0044; neighbours 5 O at 1.98–2.09 Å
Li ×1 at 0.8908 0.7360 0.7548; neighbours 5 O at 2.02–2.12 Å
Li ×1 at 0.4928 0.0021 0.4968; neighbours 6 O at 1.97–2.21 Å
Li ×1 at 0.4931 0.0035 0.0030; neighbours 6 O at 1.98–2.22 Å
Mn ×1 at 0.9988 0.9992 0.0007; neighbours 6 O at 1.89–1.94 Å, 1 Mn at 2.79 Å
Mn ×1 at 0.3705 0.7568 0.2475; neighbours 6 O at 1.86–2.25 Å
Mn ×1 at 0.7548 0.4977 0.4975; neighbours 6 O at 1.91–2.23 Å, 1 Mn at 2.80 Å
Mn ×1 at 0.1383 0.2438 0.7517; neighbours 6 O at 1.88–2.03 Å, 1 Mn at 2.82 Å
Mn ×1 at 0.8560 0.7617 0.2473; neighbours 6 O at 1.91–2.33 Å, 2 Mn at 2.79–2.80 Å
Mn ×1 at 0.2527 0.4993 0.4984; neighbours 6 O at 1.89–2.23 Å, 1 Mn at 2.82 Å
Mn ×1 at 0.6315 0.2436 0.7536; neighbours 6 O at 1.88–2.25 Å
O ×1 at 0.1177 0.2409 0.9864; neighbours 2 Mn at 1.88–1.93 Å, 4 Li at 2.03–2.17 Å
O ×1 at 0.4857 0.9901 0.2507; neighbours 2 Mn at 1.86–2.13 Å, 4 Li at 1.97–2.05 Å
O ×1 at 0.7883 0.4655 0.7413; neighbours 3 Mn at 1.96–2.03 Å, 2 Li at 2.04–2.10 Å
O ×1 at 0.3673 0.7383 0.4938; neighbours 3 Mn at 1.89–2.23 Å, 3 Li at 2.09–2.20 Å
O ×1 at 0.9807 0.9994 0.2368; neighbours 3 Mn at 1.89–2.25 Å, 3 Li at 2.08–2.14 Å
O ×1 at 0.6688 0.2231 0.9873; neighbours 2 Mn at 1.88–1.94 Å, 3 Li at 2.00–2.05 Å
O ×1 at 0.2431 0.4889 0.7432; neighbours 3 Mn at 1.89–2.25 Å, 3 Li at 2.09–2.16 Å
O ×1 at 0.8662 0.7421 0.4912; neighbours 3 Mn at 1.91–2.23 Å, 3 Li at 2.08–2.21 Å
O ×1 at 0.3256 0.7786 0.0094; neighbours 2 Mn at 1.92 Å, 3 Li at 1.98–2.04 Å
O ×1 at 0.7544 0.5112 0.2569; neighbours 3 Mn at 1.91–2.23 Å, 3 Li at 2.03–2.33 Å
O ×1 at 0.0171 0.0044 0.7608; neighbours 3 Mn at 1.92–2.22 Å, 3 Li at 2.02–2.12 Å
O ×1 at 0.6383 0.2581 0.5126; neighbours 3 Mn at 1.91–2.23 Å, 3 Li at 2.13–2.19 Å
O ×1 at 0.2591 0.5066 0.2598; neighbours 3 Mn at 1.91–2.33 Å, 3 Li at 2.04–2.15 Å
O ×1 at 0.8789 0.7626 0.0071; neighbours 2 Mn at 1.90–1.92 Å, 4 Li at 2.02–2.22 Å
O ×1 at 0.4639 0.0388 0.7501; neighbours 2 Mn at 1.88–1.92 Å, 3 Li at 2.03 Å
O ×1 at 0.1359 0.2562 0.5127; neighbours 3 Mn at 1.91–2.21 Å, 3 Li at 2.10–2.14 Å
Volume 280.5 Å³ per formula unit, formation energy -6733 kJ/mol

Ce3Ge5
Space group Fdd2 (No. 43), 64 atoms in the conventional cell
Cell: a = 5.904 Å, b = 17.683 Å, c = 14.028 Å
Ce ×16 at 0.5029 0.3312 0.1928; neighbours 10 Ge at 3.03–3.44 Å, 8 Ce at 3.99–4.21 Å
Ce ×8 at 0.7500 0.2500 0.4495; neighbours 10 Ge at 3.05–3.41 Å, 8 Ce at 3.99–4.21 Å
Ge ×16 at 0.7376 0.4129 0.3615; neighbours 3 Ge at 2.54–2.60 Å, 6 Ce at 3.08–3.25 Å
Ge ×16 at 0.7127 0.5716 0.0401; neighbours 2 Ge at 2.54–2.60 Å, 6 Ce at 3.03–3.44 Å
Ge ×8 at 0.7500 0.2500 0.0031; neighbours 2 Ge at 2.58 Å, 6 Ce at 3.05–3.36 Å
Volume 183.1 Å³ per formula unit, formation energy -649 kJ/mol

Nd9Ga5Se21
Space group R3 (No. 146), 210 atoms in the conventional cell
Cell: a = 17.803 Å, c = 18.932 Å
Nd ×9 at 0.0290 0.8296 0.0839; neighbours 8 Se at 2.92–3.64 Å
Nd ×9 at 0.3571 0.4915 0.4109; neighbours 8 Se at 2.90–3.36 Å
Nd ×9 at 0.3518 0.4855 0.0945; neighbours 9 Se at 2.89–3.99 Å
Nd ×9 at 0.3095 0.8401 0.2540; neighbours 8 Se at 2.91–3.75 Å
Nd ×9 at 0.3089 0.8416 0.9085; neighbours 8 Se at 2.92–3.34 Å
Nd ×9 at 0.6407 0.5108 0.2597; neighbours 8 Se at 2.90–3.93 Å
Ga ×9 at 0.3299 0.3288 0.2797; neighbours 4 Se at 2.36–2.42 Å
Ga ×9 at 0.6607 0.6628 0.1131; neighbours 4 Se at 2.36–2.41 Å
Ga ×3 at 0.3333 0.6667 0.8210; neighbours 6 Se at 2.55–2.71 Å
Ga ×3 at 0.3333 0.6667 0.5438; neighbours 3 Se at 2.33 Å
Ga ×3 at 0.3333 0.6667 0.0403; neighbours 3 Se at 2.33 Å
Ga ×3 at 0.3333 0.6667 0.3221; neighbours 6 Se at 2.57–2.69 Å
Se ×9 at 0.3485 0.5489 0.2433; neighbours 1 Ga at 2.69 Å, 4 Nd at 2.93–3.36 Å
Se ×9 at 0.3471 0.5536 0.8942; neighbours 1 Ga at 2.55 Å, 4 Nd at 2.93–3.99 Å
Se ×9 at 0.6816 0.2128 0.2328; neighbours 1 Ga at 2.33 Å, 4 Nd at 3.02–3.64 Å
Se ×9 at 0.3197 0.7795 0.3968; neighbours 1 Ga at 2.57 Å, 4 Nd at 2.93–3.93 Å
Se ×9 at 0.3230 0.7895 0.0640; neighbours 1 Ga at 2.33 Å, 4 Nd at 3.03–3.75 Å
Se ×9 at 0.9818 0.1167 0.0751; neighbours 1 Ga at 2.71 Å, 4 Nd at 2.92–3.34 Å
Se ×9 at 0.2146 0.3420 0.3312; neighbours 1 Ga at 2.39 Å, 3 Nd at 2.94–3.23 Å
Se ×9 at 0.2171 0.3527 0.9949; neighbours 1 Ga at 2.39 Å, 3 Nd at 2.95–3.17 Å
Se ×9 at 0.5578 0.0215 0.3297; neighbours 1 Ga at 2.42 Å, 3 Nd at 2.90–3.06 Å
Se ×9 at 0.7730 0.6421 0.1617; neighbours 1 Ga at 2.39 Å, 3 Nd at 2.92–3.20 Å
Se ×9 at 0.4512 0.9831 0.1661; neighbours 1 Ga at 2.39 Å, 3 Nd at 2.94–3.13 Å
Se ×9 at 0.1191 0.3236 0.1610; neighbours 1 Ga at 2.41 Å, 4 Nd at 2.91–3.89 Å
Se ×9 at 0.3326 0.3276 0.1548; neighbours 1 Ga at 2.36 Å, 3 Nd at 2.89–2.97 Å
Se ×9 at 0.6693 0.6723 0.3215; neighbours 1 Ga at 2.36 Å, 3 Nd at 2.90–2.97 Å
Volume 866.1 Å³ per formula unit, formation energy -5675 kJ/mol
Same arrangement of atoms: Pr9Ga5Se21, Nd9Ga5S21, La9Ga5Se21

BaMg6Mo
Space group P2/m (No. 10), 16 atoms in the conventional cell
Cell: a = 8.860 Å, b = 4.818 Å, c = 10.107 Å, β = 105.99 °
Ba ×2 at 0.2720 0.0000 0.1875; neighbours 15 Mg at 3.46–4.04 Å, 2 Mo at 4.49 Å, 3 Ba at 4.82–5.25 Å
Mg ×2 at 0.0717 0.0000 0.6623; neighbours 9 Mg at 2.76–3.50 Å, 2 Mo at 3.01 Å, 1 Ba at 3.76 Å
Mg ×2 at 0.3430 0.0000 0.5647; neighbours 7 Mg at 2.84–3.38 Å, 2 Mo at 2.92 Å, 2 Ba at 3.63–3.69 Å
Mg ×1 at 0.5000 0.5000 0.5000; neighbours 6 Mg at 2.94–3.26 Å, 2 Mo at 3.20 Å, 4 Ba at 4.04 Å
Mg ×2 at 0.1180 0.5000 0.4258; neighbours 2 Mo at 2.81–3.44 Å, 9 Mg at 2.89–3.50 Å, 2 Ba at 3.91 Å
Mg ×2 at 0.6431 0.0000 0.1390; neighbours 7 Mg at 2.76–3.39 Å, 2 Mo at 2.85 Å, 2 Ba at 3.46–3.58 Å
Mg ×2 at 0.9032 0.5000 0.1144; neighbours 1 Mo at 2.77 Å, 7 Mg at 3.20–3.44 Å, 4 Ba at 3.86–3.96 Å
Mg ×1 at 0.5000 0.5000 0.0000; neighbours 6 Mg at 2.90–3.44 Å, 2 Mo at 3.06 Å, 4 Ba at 3.95 Å
Mo ×2 at 0.2834 0.5000 0.7060; neighbours 11 Mg at 2.77–3.44 Å, 2 Ba at 4.49 Å
Volume 207.4 Å³ per formula unit, formation energy 175 kJ/mol

Ba2PdAu
Space group P4/mmm (No. 123), 4 atoms in the conventional cell
Cell: a = 5.480 Å, c = 3.903 Å
Ba ×2 at 0.5000 0.0000 0.5000; neighbours 4 Au at 3.36 Å, 4 Pd at 3.36 Å, 6 Ba at 3.87–3.90 Å
Pd ×1 at 0.0000 0.0000 0.0000; neighbours 8 Ba at 3.36 Å
Au ×1 at 0.5000 0.5000 0.0000; neighbours 8 Ba at 3.36 Å
Volume 117.2 Å³ per formula unit, formation energy -219 kJ/mol
Same arrangement of atoms: Ca2ZnCd, Ca2HgTl, Ca2AuCd, Y2HgTl

FeSe
Space group P6_3/mmc (No. 194), 4 atoms in the conventional cell
Cell: a = 3.758 Å, c = 5.867 Å
Fe ×2 at 0.0000 0.0000 0.5000; neighbours 6 Se at 2.62 Å
Se ×2 at 0.6667 0.3333 0.7500; neighbours 6 Fe at 2.62 Å
Volume 35.9 Å³ per formula unit, formation energy -54 kJ/mol
Same arrangement of atoms: FeS, CrSe, VSe, VS